# Mg9Si5 polymorphs (calculated, from a machine-learned potential, ±2 kcal/mol)

a) R-3c, 269.6 Å³ per formula unit, energy above the lowest 0.0 kcal/mol; a = 7.139 Å, c = 36.651 Å
   Mg: 4 to 5 Si at 2.66–2.94 Å, 6 to 8 Mg at 3.01–3.36 Å
   Si: 6 to 9 Mg at 2.66–2.94 Å, 0 to 1 Si at 2.45 Å
b) P1, 285.0 Å³ per formula unit, energy above the lowest 36.3 kcal/mol; a = 7.147 Å, b = 7.161 Å, c = 13.061 Å, α = 87.7 °, β = 78.3 °, γ = 60.8 °
   Mg: 2 to 5 Si at 2.63–3.14 Å, 4 to 8 Mg at 2.90–3.50 Å
   Si: 0 to 2 Si at 2.36–2.52 Å, 5 to 9 Mg at 2.63–3.14 Å
c) P1, 282.5 Å³ per formula unit, energy above the lowest 38.8 kcal/mol; a = 6.197 Å, b = 7.467 Å, c = 13.391 Å, α = 79.9 °, β = 79.9 °, γ = 68.9 °
   Mg: 4 to 5 Si at 2.57–3.12 Å, 4 to 7 Mg at 2.93–3.50 Å
   Si: 0 to 1 Si at 2.42–2.56 Å, 6 to 8 Mg at 2.57–3.12 Å
d) P1, 280.5 Å³ per formula unit, energy above the lowest 33.6 kcal/mol; a = 7.125 Å, b = 8.120 Å, c = 10.908 Å, α = 94.5 °, β = 96.9 °, γ = 115.2 °
   Mg: 3 to 5 Si at 2.62–3.08 Å, 4 to 8 Mg at 2.84–3.52 Å
   Si: 0 to 2 Si at 2.41–2.49 Å, 6 to 9 Mg at 2.62–3.08 Å
e) P1, 275.8 Å³ per formula unit, energy above the lowest 20.1 kcal/mol; a = 7.175 Å, b = 7.179 Å, c = 13.014 Å, α = 105.7 °, β = 90.2 °, γ = 119.9 °
   Mg: 3 to 5 Si at 2.64–3.00 Å, 5 to 8 Mg at 2.94–3.44 Å
   Si: 6 to 9 Mg at 2.64–3.00 Å, 0 to 1 Si at 2.38–2.50 Å
f) P1, 276.9 Å³ per formula unit, energy above the lowest 37.8 kcal/mol; a = 7.052 Å, b = 7.145 Å, c = 13.208 Å, α = 90.5 °, β = 104.4 °, γ = 119.6 °
   Mg: 2 to 5 Si at 2.59–3.12 Å, 5 to 9 Mg at 2.90–3.48 Å
   Si: 0 to 3 Si at 2.42–2.56 Å, 2 to 9 Mg at 2.59–3.12 Å